Crystal structures of MnFe2Ge (calculated, machine-learned potential, ±7 meV/atom)

1) Fm-3m, 46.8 Å³ per formula unit, relative energy 0 meV/atom
   Mn: 8 Fe at 2.48 Å, 6 Ge at 2.86 Å
   Fe: 4 Mn at 2.48 Å, 4 Ge at 2.48 Å, 6 Fe at 2.86 Å
   Ge: 8 Fe at 2.48 Å, 6 Mn at 2.86 Å
2) Immm, 50.0 Å³ per formula unit, relative energy 57 meV/atom
   Mn: 4 Ge at 2.54 Å, 8 Fe at 2.55–2.77 Å, 2 Mn at 3.26 Å
   Fe: 6 Fe at 2.54–3.26 Å, 4 Mn at 2.55–2.77 Å, 4 Ge at 2.55–2.77 Å
   Ge: 4 Mn at 2.54 Å, 8 Fe at 2.55–2.77 Å


J2FeGe4 in Amm2 (No. 38): J = Nd, Sm, Dy and Tm (±5 kJ/mol per atom)

| compound | a (Å) | b (Å) | c (Å) | J–Ge distance (Å) | energy of formation (kJ/mol) |
| --- | --- | --- | --- | --- | --- |
| Nd2FeGe4 | 4.148 | 4.253 | 16.002 | 3.04 | -449 |
| Sm2FeGe4 | 4.124 | 4.223 | 15.806 | 3.01 | -443 |
| Dy2FeGe4 | 4.083 | 4.163 | 15.536 | 2.95 | -433 |
| Tm2FeGe4 | 4.061 | 4.135 | 15.326 | 2.92 | -409 |


Crystal structures of FeGe2 (±7 meV/atom)

1) Cmce, 43.4 Å³ per formula unit, energy above the lowest 57 meV/atom
   Fe: 8 Ge at 2.41–2.58 Å, 2 Fe at 3.18 Å
   Fe: 8 Ge at 2.42–2.52 Å, 2 Fe at 3.18 Å
   Ge: 4 Fe at 2.41–2.58 Å, 5 Ge at 2.63–2.72 Å
   Ge: 4 Fe at 2.42–2.53 Å, 5 Ge at 2.61–2.72 Å
2) I4/mcm, 42.5 Å³ per formula unit, energy above the lowest 0 meV/atom
   Fe: 2 Fe at 2.45 Å, 8 Ge at 2.54 Å
   Ge: 4 Fe at 2.54 Å, 1 Ge at 2.58 Å


Crystal structures of MgFeGe2O6 (±6 kJ/mol)

1) P2_1/c, 113.8 Å³ per formula unit, relative energy 9.1 kJ/mol; a = 9.750 Å, b = 8.993 Å, c = 5.364 Å, β = 104.6 °
   Mg: 6 O at 1.99–2.25 Å
   Fe: 6 O at 2.02–2.19 Å
   Ge: 4 O at 1.70–1.80 Å
   O: 1 to 2 Ge at 1.70–1.80 Å, 1 Mg at 1.99–2.25 Å, 0 to 2 Fe at 2.02–2.19 Å

2) C2/c, 109.6 Å³ per formula unit, relative energy 0.0 kJ/mol; a = 9.621 Å, b = 8.988 Å, c = 5.149 Å, β = 100.0 °
   Mg: 6 O at 2.02–2.20 Å
   Fe: 6 O at 2.07–2.16 Å
   Ge: 4 O at 1.70–1.80 Å
   O: 1 to 2 Ge at 1.70–1.80 Å, 1 Mg at 2.02–2.20 Å, 0 to 2 Fe at 2.07–2.16 Å


JFeGe2 in P2_1/m (No. 11): J = Pr, Nd, Sm, Tb, Dy, Ho, Er and Tm (±0.05 eV per atom)

compound  a (Å)  b (Å)  c (Å)  β (°)  volume per formula unit (Å³)  J–Ge distance (Å)  energy of formation (eV per formula unit)
PrFeGe2   4.412  4.204  8.267  104.2  74.3                          3.03               -2.49
NdFeGe2   4.400  4.188  8.239  104.1  73.6                          3.02               -2.47
SmFeGe2   4.380  4.164  8.189  104.0  72.4                          3.00               -2.41
TbFeGe2   4.351  4.139  8.112  103.8  70.9                          2.98               -2.31
DyFeGe2   4.343  4.137  8.094  103.7  70.6                          2.97               -2.27
HoFeGe2   4.338  4.128  8.074  103.6  70.3                          2.96               -2.23
ErFeGe2   4.333  4.116  8.057  103.3  69.9                          2.95               -2.18
TmFeGe2   4.334  4.107  8.039  103.3  69.6                          2.95               -2.09


Crystal structures of Fe3Ge2 (±0.8 kcal/mol)

a) P-6m2, 68.0 Å³ per formula unit, energy above the lowest 0.0 kcal/mol
   Fe: 5 Fe at 2.42–2.62 Å, 6 Ge at 2.60–2.62 Å
   Fe: 5 Ge at 2.31–2.46 Å, 6 Fe at 2.62 Å
   Ge: 8 Fe at 2.46–2.60 Å
   Ge: 9 Fe at 2.31–2.62 Å
b) P-3m1, 68.2 Å³ per formula unit, energy above the lowest 10.8 kcal/mol
   Fe: 5 Ge at 2.42–2.45 Å, 6 Fe at 2.47–2.85 Å
   Fe: 6 Fe at 2.47 Å, 6 Ge at 2.82 Å
   Ge: 8 Fe at 2.42–2.82 Å, 3 Ge at 2.86 Å